## Crystal structures (calculated, ±0.05 eV per atom)

### Mn3O5F
Space group P1 (No. 1), 18 atoms in the conventional cell
Cell: a = 5.295 Å, b = 5.303 Å, c = 6.950 Å, α = 72.52 °, β = 72.51 °, γ = 73.05 °
Mn ×1 at 0.3161 0.3309 0.1729
Mn ×1 at 0.6571 0.6674 0.3326
Mn ×1 at 0.3418 0.3506 0.6662
Mn ×1 at 0.6695 0.6840 0.8317
Mn ×1 at 0.9908 0.9929 0.4904
Mn ×1 at 0.0194 0.9792 0.0082
O ×1 at 0.3502 0.9693 0.3318
O ×1 at 0.0308 0.6485 0.6691
O ×1 at 0.4330 0.4311 0.3725
O ×1 at 0.7711 0.7648 0.0406
O ×1 at 0.8823 0.8930 0.3100
O ×1 at 0.2370 0.2309 0.9599
O ×1 at 0.5717 0.5680 0.6283
O ×1 at 0.6393 0.0338 0.6698
O ×1 at 0.9668 0.3582 0.3302
O ×1 at 0.3183 0.6820 0.9996
F ×1 at 0.1036 0.1160 0.6874
F ×1 at 0.7013 0.2994 0.9988
Volume 86.6 Å³ per formula unit, formation energy −17.70 eV per formula unit

---

### SrMg14CdO16
Space group P4/mmm (No. 123), 32 atoms in the conventional cell
Cell: a = 8.590 Å, c = 4.358 Å
Sr ×1 at 0.0000 0.0000 0.0000
Mg ×2 at 0.0000 0.5000 0.0000
Mg ×4 at 0.0000 0.2597 0.5000
Mg ×4 at 0.5000 0.2462 0.5000
Mg ×4 at 0.2534 0.2534 0.0000
Cd ×1 at 0.5000 0.5000 0.0000
O ×4 at 0.2701 0.0000 0.0000
O ×4 at 0.2394 0.5000 0.0000
O ×4 at 0.2508 0.2508 0.5000
O ×1 at 0.0000 0.0000 0.5000
O ×2 at 0.0000 0.5000 0.5000
O ×1 at 0.5000 0.5000 0.5000
Volume 321.6 Å³ per formula unit, formation energy −92.43 eV per formula unit
Same arrangement of atoms: Mg14CoFeO16, Mg14CuSnO16, Mg14CuFeO16, Mg14ZnHfO16

---

### ZnS
Space group P1 (No. 1), 100 atoms in the conventional cell
Cell: a = 12.441 Å, b = 12.960 Å, c = 13.338 Å, α = 83.55 °, β = 84.30 °, γ = 83.87 °
Zn: neighbours 1 to 5 S at 2.21–2.76 Å, 0 to 1 Zn at 2.40–2.47 Å
S: neighbours 1 to 4 Zn at 2.21–2.76 Å, 0 to 2 S at 2.06–2.16 Å
Volume 42.3 Å³ per formula unit, formation energy −1.11 eV per formula unit

---

### Rb3V5O14
Space group P3 (No. 143), 22 atoms in the conventional cell
Cell: a = 8.682 Å, c = 5.178 Å
Rb ×3 at 0.9999 0.6133 0.1769
V ×3 at 0.7667 0.7703 0.6720
V ×1 at 0.3333 0.6667 0.6587
V ×1 at 0.6667 0.3333 0.6521
O ×3 at 0.1589 0.4668 0.5447
O ×3 at 0.7225 0.5440 0.5392
O ×3 at 0.0084 0.8369 0.6108
O ×3 at 0.7459 0.7467 0.9798
O ×1 at 0.3333 0.6667 0.9734
O ×1 at 0.6667 0.3333 0.9672
Volume 338.0 Å³ per formula unit, formation energy −53.40 eV per formula unit

---

### MgCe2Ge2
Space group P4/mbm (No. 127), 10 atoms in the conventional cell
Cell: a = 7.441 Å, c = 4.397 Å
Ce ×4 at 0.8222 0.3222 0.5000
Mg ×2 at 0.5000 0.5000 0.0000
Ge ×4 at 0.8789 0.6211 0.0000
Volume 121.8 Å³ per formula unit, formation energy −4.21 eV per formula unit
Same arrangement of atoms: LiY2Si2, MgY2Si2, Y2CdGe2, Ce2ScSi2

---

### FeC2O6
Space group P-1 (No. 2), 36 atoms in the conventional cell
Cell: a = 4.585 Å, b = 8.007 Å, c = 10.414 Å, α = 97.00 °, β = 102.63 °, γ = 90.18 °
Fe ×2 at 0.3741 0.6247 0.2501
Fe ×2 at 0.8742 0.1242 0.2501
C ×2 at 0.4350 0.3144 0.3581
C ×2 at 0.9241 0.8021 0.3584
C ×2 at 0.1767 0.5538 0.8588
C ×2 at 0.6871 0.0651 0.8571
O ×2 at 0.0392 0.9443 0.1410
O ×2 at 0.5395 0.4654 0.1397
O ×2 at 0.7920 0.2167 0.6400
O ×2 at 0.2915 0.6958 0.6405
O ×2 at 0.8214 0.9454 0.3662
O ×2 at 0.3093 0.4629 0.3544
O ×2 at 0.5605 0.2135 0.8536
O ×2 at 0.0749 0.6976 0.8668
O ×2 at 0.2700 0.1908 0.3641
O ×2 at 0.7644 0.6670 0.3559
O ×2 at 0.0161 0.4194 0.8568
O ×2 at 0.5229 0.9407 0.8616
Volume 92.5 Å³ per formula unit, formation energy −11.36 eV per formula unit


## Crystal structures (±1.2 kcal/mol per atom)

### Li4Cu2Fe3Ti3O16
Space group P1 (No. 1), 28 atoms in the conventional cell
Cell: a = 5.753 Å, b = 5.776 Å, c = 9.620 Å, α = 92.95 °, β = 92.08 °, γ = 118.69 °
Li ×1 at 0.6643 0.3583 0.8936
Li ×1 at 0.0085 0.9535 0.9946
Li ×1 at 0.9665 0.9877 0.4983
Li ×1 at 0.3524 0.6798 0.3947
Ti ×1 at 0.8739 0.1848 0.2103
Ti ×1 at 0.8223 0.6494 0.2164
Ti ×1 at 0.6382 0.8543 0.7177
Fe ×1 at 0.3504 0.1407 0.2182
Fe ×1 at 0.1538 0.3490 0.7170
Fe ×1 at 0.1456 0.8401 0.7115
Cu ×1 at 0.6727 0.3393 0.4901
Cu ×1 at 0.3401 0.6678 0.9888
O ×1 at 0.8227 0.1677 0.6080
O ×1 at 0.0006 0.4903 0.3223
O ×1 at 0.6898 0.3206 0.0988
O ×1 at 0.0064 0.9895 0.3185
O ×1 at 0.9855 0.0019 0.8162
O ×1 at 0.8248 0.6806 0.6047
O ×1 at 0.5415 0.0430 0.3342
O ×1 at 0.5339 0.4767 0.3344
O ×1 at 0.6849 0.8162 0.0992
O ×1 at 0.2773 0.1500 0.6158
O ×1 at 0.4721 0.5365 0.8307
O ×1 at 0.4676 0.9970 0.8215
O ×1 at 0.3128 0.6819 0.6013
O ×1 at 0.1764 0.2770 0.1090
O ×1 at 0.0380 0.5462 0.8306
O ×1 at 0.1766 0.8197 0.1112
Volume 279.4 Å³ per formula unit, formation energy -1329 kcal/mol

### NaCo3O4
Space group P4_122 (No. 91), 32 atoms in the conventional cell
Cell: a = 5.963 Å, c = 8.427 Å
Na ×4 at 0.7555 0.0000 0.7500
Co ×4 at 0.5000 0.7597 0.0000
Co ×4 at 0.5000 0.2591 0.0000
Co ×4 at 0.7483 0.0000 0.2500
O ×8 at 0.4923 0.7231 0.7342
O ×8 at 0.7226 0.0245 0.0126
Volume 74.9 Å³ per formula unit, formation energy -251 kcal/mol

### CaCoWO6
Space group Pc (No. 7), 18 atoms in the conventional cell
Cell: a = 5.239 Å, b = 5.287 Å, c = 9.002 Å, β = 125.24 °
Ca ×2 at 0.2564 0.7954 0.2494
Co ×2 at 0.5015 0.2387 0.5036
W ×2 at 0.9869 0.7233 0.5013
O ×2 at 0.7538 0.0271 0.4671
O ×2 at 0.2536 0.5377 0.0356
O ×2 at 0.3231 0.9744 0.5290
O ×2 at 0.6737 0.4737 0.9655
O ×2 at 0.1974 0.2425 0.2524
O ×2 at 0.8215 0.7408 0.2497
Volume 101.8 Å³ per formula unit, formation energy -408 kcal/mol

### TiNi
Space group I4/mmm (No. 139), 32 atoms in the conventional cell
Cell: a = 6.108 Å, c = 11.631 Å
Ti ×4 at 0.0000 0.0000 0.7354
Ti ×4 at 0.5000 0.0000 0.7500
Ti ×4 at 0.0000 0.5000 0.5000
Ti ×2 at 0.0000 0.0000 0.5000
Ti ×2 at 0.0000 0.0000 0.0000
Ni ×16 at 0.2311 0.2311 0.8732
Volume 27.1 Å³ per formula unit, formation energy -15 kcal/mol

### MgNi6Ge6
Space group P6/mmm (No. 191), 13 atoms in the conventional cell
Cell: a = 5.046 Å, c = 7.806 Å
Mg ×1 at 0.0000 0.0000 0.0000
Ni ×6 at 0.5000 0.5000 0.7497
Ge ×2 at 0.6667 0.3333 0.0000
Ge ×2 at 0.6667 0.3333 0.5000
Ge ×2 at 0.0000 0.0000 0.6597
Volume 172.1 Å³ per formula unit, formation energy -89 kcal/mol
Same arrangement of atoms: ScCr6Ge6, MgMn6Ge6, YCr6Ge6, YbMn6Ge6

### IrPtN5Cl5
Space group P2_1/c (No. 14), 48 atoms in the conventional cell
Cell: a = 6.516 Å, b = 17.634 Å, c = 11.104 Å, β = 125.64 °
Ir ×4 at 0.8826 0.6345 0.2057
Pt ×4 at 0.3477 0.7535 0.2068
N ×4 at 0.1193 0.6927 0.2086
N ×4 at 0.9320 0.6731 0.3793
N ×4 at 0.4131 0.3238 0.9638
N ×4 at 0.1701 0.5455 0.3391
N ×4 at 0.0987 0.4463 0.9411
Cl ×4 at 0.6360 0.7451 0.4616
Cl ×4 at 0.8770 0.2535 0.0483
Cl ×4 at 0.1069 0.5083 0.1960
Cl ×4 at 0.5904 0.8443 0.2050
Cl ×4 at 0.6010 0.5509 0.2015
Volume 259.2 Å³ per formula unit, formation energy 321 kcal/mol

### Ca3In2Si3O12
Space group Ia-3d (No. 230), 160 atoms in the conventional cell
Cell: a = 12.272 Å
Ca ×24 at 0.7500 0.1250 0.5000
In ×16 at 0.2500 0.2500 0.2500
Si ×24 at 0.5000 0.7500 0.3750
O ×96 at 0.5528 0.1607 0.5403
Volume 231.0 Å³ per formula unit, formation energy -1413 kcal/mol
Same arrangement of atoms: Pr3Sc2Fe3O12, Mg3Cr2Ge3O12, Ho3Sc2Al3O12, Sr3Al2Si3O12

### PrAlO3
Space group R-3c (No. 167), 30 atoms in the conventional cell
Cell: a = 5.307 Å, c = 12.889 Å
Pr ×6 at 0.3333 0.6667 0.9167
Al ×6 at 0.3333 0.6667 0.6667
O ×18 at 0.2108 0.8774 0.5833
Volume 52.4 Å³ per formula unit, formation energy -429 kcal/mol
Same arrangement of atoms: BaTbO3, BaCeO3, LaFeO3, LuAlO3